Crystal structures (computed, ±0.05 eV per atom)

Na3MnCAsO7
Space group P2_1/m (No. 11), 26 atoms in the conventional cell
Cell: a = 5.128 Å, b = 6.881 Å, c = 9.080 Å, β = 90.26 °
Na ×2 at 0.7385 0.7500 0.4200; neighbours 6 O at 2.32–2.69 Å
Na ×4 at 0.2558 0.9993 0.2483; neighbours 7 O at 2.31–2.82 Å
Mn ×2 at 0.7231 0.2500 0.1470; neighbours 6 O at 2.10–2.32 Å
As ×2 at 0.8050 0.7500 0.0886; neighbours 4 O at 1.68 Å
C ×2 at 0.7667 0.2500 0.4421; neighbours 3 O at 1.28 Å
O ×2 at 0.2141 0.7500 0.4169; neighbours 1 C at 1.28 Å, 4 Na at 2.31–2.69 Å
O ×2 at 0.5408 0.2500 0.3795; neighbours 1 C at 1.29 Å, 1 Mn at 2.31 Å, 3 Na at 2.32–2.55 Å
O ×2 at 0.9726 0.2500 0.3614; neighbours 1 C at 1.29 Å, 1 Mn at 2.32 Å, 3 Na at 2.47 Å
O ×2 at 0.1329 0.7500 0.0697; neighbours 1 As at 1.69 Å, 1 Mn at 2.10 Å, 2 Na at 2.44 Å
O ×2 at 0.3220 0.2500 0.0819; neighbours 1 As at 1.68 Å, 1 Mn at 2.14 Å, 2 Na at 2.32 Å
O ×4 at 0.7203 0.9434 0.1913; neighbours 1 As at 1.68 Å, 1 Mn at 2.15 Å, 3 Na at 2.47–2.82 Å
Volume 160.2 Å³ per formula unit, formation energy -25.77 eV per formula unit

---

Cu11PdN4
Space group P4/mmm (No. 123), 16 atoms in the conventional cell
Cell: a = 7.413 Å, c = 3.716 Å
Cu ×1 at 0.0000 0.0000 0.5000; neighbours 2 N at 1.86 Å, 12 Cu at 2.65–2.70 Å
Cu ×4 at 0.7443 0.0000 0.0000; neighbours 2 N at 1.81–1.90 Å, 8 Cu at 2.59–2.66 Å
Cu ×2 at 0.5000 0.0000 0.5000; neighbours 2 N at 1.86 Å, 8 Cu at 2.59–2.62 Å
Cu ×4 at 0.7429 0.7429 0.5000; neighbours 1 Pd at 2.55 Å, 7 Cu at 2.62–2.70 Å
Pd ×1 at 0.5000 0.5000 0.5000; neighbours 2 N at 1.86 Å, 4 Cu at 2.55 Å
N ×1 at 0.5000 0.5000 0.0000; neighbours 2 Pd at 1.86 Å
N ×1 at 0.0000 0.0000 0.0000; neighbours 6 Cu at 1.86–1.90 Å
N ×2 at 0.5000 0.0000 0.0000; neighbours 4 Cu at 1.81–1.86 Å
Volume 204.2 Å³ per formula unit, formation energy 8.95 eV per formula unit

---

Li4ZnP2S8
Space group P1 (No. 1), 30 atoms in the conventional cell
Cell: a = 6.153 Å, b = 10.083 Å, c = 10.143 Å, α = 101.65 °, β = 95.55 °, γ = 99.91 °
Li ×1 at 0.4691 0.8823 0.8361; neighbours 4 S at 2.50–2.66 Å
Li ×1 at 0.9808 0.8865 0.3137; neighbours 4 S at 2.45–2.57 Å
Li ×1 at 0.6858 0.2663 0.8840; neighbours 4 S at 2.40–2.45 Å
Li ×1 at 0.0547 0.0197 0.0020; neighbours 4 S at 2.35–2.39 Å
Li ×1 at 0.2724 0.4994 0.7755; neighbours 4 S at 2.37–2.42 Å
Li ×1 at 0.1908 0.2742 0.3865; neighbours 4 S at 2.36–2.44 Å
Li ×1 at 0.8854 0.7363 0.6352; neighbours 4 S at 2.34–2.41 Å
Li ×1 at 0.3976 0.7550 0.1389; neighbours 4 S at 2.33–2.42 Å
Zn ×1 at 0.5484 0.0162 0.5071; neighbours 4 S at 2.31–2.36 Å
Zn ×1 at 0.7732 0.5017 0.2656; neighbours 4 S at 2.32–2.38 Å
P ×1 at 0.3428 0.6336 0.4535; neighbours 4 S at 1.99–2.08 Å
P ×1 at 0.1101 0.1217 0.6931; neighbours 4 S at 1.99–2.09 Å
P ×1 at 0.6035 0.1379 0.1960; neighbours 4 S at 2.00–2.10 Å
P ×1 at 0.8427 0.6400 0.9579; neighbours 4 S at 2.01–2.06 Å
S ×1 at 0.8074 0.2982 0.3344; neighbours 1 P at 2.05 Å, 1 Zn at 2.33 Å, 1 Li at 2.43 Å
S ×1 at 0.0511 0.8109 0.0797; neighbours 1 P at 2.05 Å, 3 Li at 2.35–2.45 Å
S ×1 at 0.3062 0.2817 0.8239; neighbours 1 P at 1.99 Å, 2 Li at 2.38 Å
S ×1 at 0.5431 0.8082 0.5801; neighbours 1 P at 2.07 Å, 1 Zn at 2.36 Å, 2 Li at 2.39–2.66 Å
S ×1 at 0.5291 0.6807 0.9338; neighbours 1 P at 2.04 Å, 3 Li at 2.33–2.50 Å
S ×1 at 0.8068 0.1787 0.6660; neighbours 1 P at 2.06 Å, 1 Zn at 2.31 Å, 1 Li at 2.45 Å
S ×1 at 0.0295 0.6825 0.4221; neighbours 1 P at 2.08 Å, 1 Zn at 2.38 Å, 2 Li at 2.41–2.57 Å
S ×1 at 0.3000 0.1825 0.1754; neighbours 1 P at 2.00 Å, 2 Li at 2.35 Å
S ×1 at 0.6182 0.9664 0.2819; neighbours 1 P at 2.10 Å, 1 Zn at 2.34 Å, 2 Li at 2.42–2.51 Å
S ×1 at 0.8625 0.4748 0.0457; neighbours 1 P at 2.06 Å, 1 Zn at 2.32 Å, 1 Li at 2.40 Å
S ×1 at 0.0996 0.9487 0.7688; neighbours 1 P at 2.04 Å, 3 Li at 2.38–2.55 Å
S ×1 at 0.3623 0.4795 0.5462; neighbours 1 P at 1.99 Å, 2 Li at 2.36–2.42 Å
S ×1 at 0.2032 0.0827 0.4984; neighbours 1 P at 2.09 Å, 1 Zn at 2.33 Å, 2 Li at 2.44–2.52 Å
S ×1 at 0.4370 0.5852 0.2650; neighbours 1 P at 2.04 Å, 1 Zn at 2.36 Å, 1 Li at 2.37 Å
S ×1 at 0.7039 0.0881 0.0100; neighbours 1 P at 2.04 Å, 3 Li at 2.38–2.55 Å
S ×1 at 0.9327 0.5805 0.7731; neighbours 1 P at 2.01 Å, 2 Li at 2.34–2.37 Å
Volume 300.7 Å³ per formula unit, formation energy -14.36 eV per formula unit

---

CuInFe2Se4
Space group I-42m (No. 121), 16 atoms in the conventional cell
Cell: a = 5.700 Å, c = 11.601 Å
In ×2 at 0.0000 0.0000 0.5000; neighbours 4 Se at 2.58 Å
Fe ×4 at 0.0000 0.5000 0.7500; neighbours 4 Se at 2.47 Å
Cu ×2 at 0.0000 0.0000 0.0000; neighbours 4 Se at 2.42 Å
Se ×8 at 0.7380 0.2620 0.6273; neighbours 1 Cu at 2.42 Å, 2 Fe at 2.47 Å, 1 In at 2.58 Å
Volume 188.5 Å³ per formula unit, formation energy -3.48 eV per formula unit

---

Gd2AlGe2
Space group C2/c (No. 15), 20 atoms in the conventional cell
Cell: a = 10.106 Å, b = 5.643 Å, c = 7.729 Å, β = 104.94 °
Gd ×8 at 0.6444 0.8702 0.6478; neighbours 6 Ge at 3.03–3.11 Å, 4 Al at 3.19–3.54 Å, 7 Gd at 3.53–4.13 Å
Al ×4 at 0.5000 0.6659 0.2500; neighbours 4 Ge at 2.65–2.69 Å, 8 Gd at 3.19–3.54 Å
Ge ×8 at 0.6386 0.3708 0.4979; neighbours 1 Ge at 2.62 Å, 2 Al at 2.65–2.69 Å, 6 Gd at 3.03–3.11 Å
Volume 106.5 Å³ per formula unit, formation energy -4.15 eV per formula unit

---

Ca7NiIr2O12
Space group R32 (No. 155), 66 atoms in the conventional cell
Cell: a = 9.235 Å, c = 11.024 Å
Ca ×9 at 0.0248 0.3333 0.8333; neighbours 8 O at 2.32–2.72 Å
Ca ×9 at 0.6977 0.0310 0.6667; neighbours 8 O at 2.39–2.69 Å
Ca ×3 at 0.0000 0.0000 0.0000; neighbours 6 O at 2.29 Å
Ni ×3 at 0.0000 0.0000 0.5000; neighbours 6 O at 2.18 Å
Ir ×6 at 0.0000 0.0000 0.7475; neighbours 6 O at 2.00 Å
O ×18 at 0.1533 0.9691 0.6361; neighbours 1 Ir at 2.00 Å, 1 Ni at 2.18 Å, 4 Ca at 2.32–2.69 Å
O ×18 at 0.4932 0.8573 0.8126; neighbours 1 Ir at 2.01 Å, 5 Ca at 2.29–2.72 Å
Volume 271.5 Å³ per formula unit, formation energy -53.21 eV per formula unit

---

BaSrDyMnO6
Space group F-43m (No. 216), 40 atoms in the conventional cell
Cell: a = 8.064 Å
Ba ×4 at 0.5000 0.5000 0.5000; neighbours 12 O at 2.85 Å
Sr ×4 at 0.5000 0.5000 0.0000; neighbours 12 O at 2.85 Å
Dy ×4 at 0.7500 0.2500 0.7500; neighbours 6 O at 2.13 Å
Mn ×4 at 0.2500 0.7500 0.2500; neighbours 6 O at 1.90 Å
O ×24 at 0.0138 0.7500 0.2500; neighbours 1 Mn at 1.90 Å, 1 Dy at 2.13 Å, 2 Sr at 2.85 Å, 2 Ba at 2.85 Å
Volume 131.1 Å³ per formula unit, formation energy -28.50 eV per formula unit

---

Al6C3N2
Space group Pm (No. 6), 11 atoms in the conventional cell
Cell: a = 4.162 Å, b = 3.473 Å, c = 9.072 Å, β = 102.32 °
Al ×1 at 0.2741 0.0000 0.2490; neighbours 2 C at 1.89 Å, 2 N at 1.93–2.28 Å, 2 Al at 2.71 Å
Al ×1 at 0.0732 0.0000 0.6050; neighbours 1 C at 1.90 Å, 5 Al at 2.89–2.98 Å
Al ×1 at 0.4995 0.5000 0.4777; neighbours 6 Al at 2.71–2.98 Å
Al ×1 at 0.6304 0.0000 0.8595; neighbours 2 N at 1.91 Å, 2 C at 2.09–2.14 Å, 1 Al at 2.90 Å
Al ×1 at 0.7613 0.5000 0.1678; neighbours 3 N at 1.94–2.01 Å, 2 C at 2.05–2.11 Å
Al ×1 at 0.1642 0.5000 0.9370; neighbours 3 C at 2.03 Å, 2 N at 2.08 Å
C ×1 at 0.1051 0.0000 0.8176; neighbours 5 Al at 1.90–2.14 Å
C ×1 at 0.6981 0.0000 0.4243; neighbours 1 N at 1.51 Å
C ×1 at 0.2675 0.5000 0.1663; neighbours 5 Al at 1.89–2.11 Å
N ×1 at 0.6684 0.5000 0.9486; neighbours 5 Al at 1.91–2.09 Å
N ×1 at 0.8316 0.0000 0.2825; neighbours 1 C at 1.51 Å, 4 Al at 1.93–2.28 Å
Volume 128.1 Å³ per formula unit, formation energy -2.58 eV per formula unit

---

Crystal structures (±5 kJ/mol per atom)

ErSb
Space group Fm-3m (No. 225), 8 atoms in the conventional cell
Cell: a = 6.095 Å
Er ×4 at 0.0000 0.0000 0.5000
Sb ×4 at 0.0000 0.5000 0.5000
Volume 56.6 Å³ per formula unit, formation energy -261 kJ/mol
Same arrangement of atoms: YbAs, LuP, SmAs, CeAs

V2Te2O9
Space group Fdd2 (No. 43), 104 atoms in the conventional cell
Cell: a = 6.768 Å, b = 27.914 Å, c = 7.173 Å
V ×16 at 0.5515 0.3409 0.6964
Te ×16 at 0.6838 0.5474 0.4977
O ×16 at 0.7198 0.4456 0.2391
O ×8 at 0.7500 0.2500 0.3356
O ×16 at 0.2487 0.6532 0.2478
O ×16 at 0.3976 0.7029 0.8340
O ×16 at 0.4614 0.6070 0.8766
Volume 169.4 Å³ per formula unit, formation energy -2239 kJ/mol

RuC3Br2O3
Space group C2/m (No. 12), 36 atoms in the conventional cell
Cell: a = 10.550 Å, b = 7.335 Å, c = 9.209 Å, β = 106.58 °
Ru ×4 at 0.9380 0.0000 0.7890
C ×8 at 0.5955 0.3114 0.3581
C ×4 at 0.2424 0.0000 0.2024
Br ×4 at 0.1745 0.0000 0.7715
Br ×4 at 0.5000 0.2611 0.0000
O ×4 at 0.3506 0.0000 0.2064
O ×8 at 0.3879 0.8044 0.5571
Volume 170.7 Å³ per formula unit, formation energy -693 kJ/mol